Crystal structure (calculated, from a machine-learned potential, ±0.03 eV per atom)

MgCu2HgSnS4
Space group Fmm2 (No. 42), 36 atoms in the conventional cell
Cell: a = 7.769 Å, b = 8.375 Å, c = 12.242 Å
Mg ×4 at 0.5000 0.0000 0.2512
Cu ×8 at 0.7500 0.2500 0.2499
Sn ×4 at 0.0000 0.0000 0.4903
Hg ×4 at 0.0000 0.0000 0.0027
S ×8 at 0.0000 0.2689 0.3628
S ×8 at 0.2385 0.0000 0.1480
Volume 199.1 Å³ per formula unit, formation energy -3.91 eV per formula unit